Crystal structures (computed, ±0.05 eV/atom)

### BeSiN2
Space group Pna2_1 (No. 33), 16 atoms in the conventional cell
Cell: a = 4.959 Å, b = 5.729 Å, c = 4.660 Å
Be ×4 at 0.0831 0.6252 0.9997; neighbours 4 N at 1.76–1.78 Å
Si ×4 at 0.0853 0.1250 0.9993; neighbours 4 N at 1.73 Å
N ×4 at 0.5844 0.8720 0.3791; neighbours 2 Si at 1.73 Å, 2 Be at 1.76 Å
N ×4 at 0.0790 0.1222 0.3739; neighbours 2 Si at 1.74 Å, 2 Be at 1.76–1.78 Å
Volume 33.1 Å³ per formula unit, formation energy -1.404 eV/atom

### UCl2O15
Space group P1 (No. 1), 72 atoms in the conventional cell
Cell: a = 4.689 Å, b = 15.239 Å, c = 15.756 Å, α = 88.77 °, β = 89.45 °, γ = 81.98 °
U: neighbours 7 to 8 O at 1.75–3.21 Å, 1 to 2 Cl at 3.49–3.68 Å
Cl: neighbours 4 O at 1.40–1.66 Å, 0 to 2 U at 3.49–3.68 Å
O: neighbours 0 to 2 U at 1.75–3.21 Å, 0 to 1 O at 1.20–1.42 Å, 0 to 1 Cl at 1.40–1.66 Å
Volume 278.6 Å³ per formula unit, formation energy -0.496 eV/atom

### Ba2CuP2O9
Space group C2/c (No. 15), 56 atoms in the conventional cell
Cell: a = 15.939 Å, b = 5.100 Å, c = 12.311 Å, β = 124.21 °
Ba ×8 at 0.8924 0.7480 0.3188; neighbours 10 O at 2.64–3.01 Å
Cu ×4 at 0.2500 0.2500 0.5000; neighbours 4 O at 1.93 Å
P ×8 at 0.1496 0.7537 0.5294; neighbours 4 O at 1.52–1.55 Å
O ×8 at 0.2207 0.9957 0.5916; neighbours 1 P at 1.55 Å, 1 Cu at 1.94 Å, 2 Ba at 2.87–2.90 Å
O ×8 at 0.2177 0.5061 0.5871; neighbours 1 P at 1.55 Å, 1 Cu at 1.93 Å, 2 Ba at 2.90–2.92 Å
O ×8 at 0.0787 0.7524 0.5764; neighbours 1 P at 1.53 Å, 3 Ba at 2.78–2.88 Å
O ×8 at 0.0881 0.7632 0.3805; neighbours 1 P at 1.52 Å, 2 Ba at 2.64–2.77 Å
O ×4 at 0.0000 0.6330 0.7500; neighbours 2 Ba at 3.01 Å
Volume 206.9 Å³ per formula unit, formation energy -2.433 eV/atom

### KBaCeWO6
Space group Pnnn (No. 48), 40 atoms in the conventional cell, origin choice 2
Cell: a = 8.465 Å, b = 8.478 Å, c = 8.510 Å
K ×2 at 0.7500 0.2500 0.2500; neighbours 12 O at 2.86–3.14 Å
K ×2 at 0.2500 0.2500 0.7500; neighbours 12 O at 2.83–3.16 Å
Ba ×2 at 0.2500 0.7500 0.2500; neighbours 12 O at 2.86–3.19 Å
Ba ×2 at 0.7500 0.7500 0.7500; neighbours 12 O at 2.89–3.16 Å
Ce ×4 at 0.5000 0.5000 0.5000; neighbours 6 O at 2.33 Å
W ×4 at 0.0000 0.0000 0.0000; neighbours 6 O at 1.92 Å
O ×8 at 0.7747 0.9747 0.0049; neighbours 1 W at 1.92 Å, 1 Ce at 2.34 Å, 2 K at 2.83–3.14 Å, 2 Ba at 2.89–3.19 Å
O ×8 at 0.0252 0.7748 0.0004; neighbours 1 W at 1.92 Å, 1 Ce at 2.34 Å, 2 Ba at 2.86–3.16 Å, 2 K at 2.86–3.16 Å
O ×8 at 0.9827 0.9989 0.7736; neighbours 1 W at 1.93 Å, 1 Ce at 2.33 Å, 2 Ba at 2.89 Å, 2 K at 3.10 Å
Volume 152.7 Å³ per formula unit, formation energy -2.917 eV/atom